## Numbers of Cl neighbours of Co, 58 sites with Cl alone (calculated)

neighbours: 4, 6
share: 55%, 45%

* * *

## Relaxed crystal structures (±5 kJ/mol per atom)

CoH18N6Cl3O3
Space group P2_1/c (No. 14), 124 atoms in the conventional cell
Cell: a = 13.393 Å, b = 7.436 Å, c = 11.715 Å, β = 108.49 °
Co ×2 at 0.0000 0.0000 0.5000; neighbours 6 N at 1.95 Å
Co ×2 at 0.5000 0.5000 0.5000; neighbours 6 N at 1.95 Å
H ×4 at 0.9004 0.8202 0.6101; neighbours 1 N at 1.02 Å
H ×4 at 0.8872 0.7230 0.4826; neighbours 1 N at 1.02 Å
H ×4 at 0.9958 0.6929 0.5930; neighbours 1 N at 1.02 Å
H ×4 at 0.8461 0.2102 0.4721; neighbours 1 N at 1.02 Å
H ×4 at 0.8398 0.1223 0.3400; neighbours 1 N at 1.02 Å
H ×4 at 0.7984 0.0098 0.4355; neighbours 1 N at 1.02 Å
H ×4 at 0.0292 0.2511 0.6512; neighbours 1 N at 1.02 Å
H ×4 at 0.9380 0.1179 0.6666; neighbours 1 N at 1.02 Å
H ×4 at 0.0622 0.0591 0.7242; neighbours 1 N at 1.02 Å
H ×4 at 0.6508 0.2930 0.6013; neighbours 1 N at 1.02 Å
H ×4 at 0.5897 0.3505 0.6967; neighbours 1 N at 1.02 Å
H ×4 at 0.5393 0.1916 0.5974; neighbours 1 N at 1.02 Å
H ×4 at 0.6085 0.7875 0.5439; neighbours 1 N at 1.02 Å
H ×4 at 0.6005 0.7070 0.6705; neighbours 1 N at 1.02 Å
H ×4 at 0.6809 0.6164 0.6088; neighbours 1 N at 1.02 Å
H ×4 at 0.6499 0.5258 0.4114; neighbours 1 N at 1.02 Å
H ×4 at 0.6022 0.3188 0.3972; neighbours 1 N at 1.02 Å
H ×4 at 0.5395 0.4777 0.3051; neighbours 1 N at 1.02 Å
N ×4 at 0.9408 0.7873 0.5524; neighbours 3 H at 1.02 Å, 1 Co at 1.95 Å
N ×4 at 0.8564 0.0948 0.4297; neighbours 3 H at 1.02 Å, 1 Co at 1.97 Å
N ×4 at 0.0087 0.1189 0.6514; neighbours 3 H at 1.02 Å, 1 Co at 1.95 Å
N ×4 at 0.5778 0.3120 0.6095; neighbours 3 H at 1.02 Å, 1 Co at 1.96 Å
N ×4 at 0.6072 0.6708 0.5894; neighbours 3 H at 1.02 Å, 1 Co at 1.95 Å
N ×4 at 0.5825 0.4522 0.3928; neighbours 3 H at 1.02 Å, 1 Co at 1.95 Å
Cl ×4 at 0.4141 0.9865 0.6236
Cl ×4 at 0.8185 0.4075 0.6262
Cl ×4 at 0.7919 0.9857 0.7782; neighbours 3 O at 1.47–1.49 Å
O ×4 at 0.7525 0.8306 0.8308; neighbours 1 Cl at 1.48 Å
O ×4 at 0.7846 0.9390 0.6536; neighbours 1 Cl at 1.47 Å
O ×4 at 0.9063 0.0012 0.8466; neighbours 1 Cl at 1.49 Å
Volume 276.6 Å³ per formula unit, formation energy -1418 kJ/mol

MgW3TeO12
Space group P1 (No. 1), 17 atoms in the conventional cell
Cell: a = 5.148 Å, b = 5.586 Å, c = 7.791 Å, α = 96.17 °, β = 90.18 °, γ = 90.65 °
Mg ×1 at 0.5106 0.1099 0.1987; neighbours 6 O at 1.92–2.20 Å
Te ×1 at 0.4903 0.5525 0.4895; neighbours 3 O at 1.87–1.95 Å
W ×1 at 0.9998 0.0155 0.4644; neighbours 6 O at 1.73–2.37 Å
W ×1 at 0.5015 0.5450 0.9998; neighbours 6 O at 1.72–2.20 Å
W ×1 at 0.0025 0.0244 0.9740; neighbours 6 O at 1.73–2.19 Å
O ×1 at 0.3128 0.1308 0.4088; neighbours 1 W at 1.80 Å, 1 Mg at 1.92 Å
O ×1 at 0.0951 0.9839 0.7590; neighbours 2 W at 1.73–2.37 Å
O ×1 at 0.3083 0.8133 0.0691; neighbours 2 W at 1.84–2.15 Å, 1 Mg at 2.11 Å
O ×1 at 0.1689 0.6902 0.4535; neighbours 1 Te at 1.87 Å, 1 W at 2.02 Å
O ×1 at 0.7982 0.7056 0.9581; neighbours 2 W at 1.81–2.05 Å
O ×1 at 0.3644 0.4792 0.7990; neighbours 1 W at 1.72 Å
O ×1 at 0.5789 0.4801 0.2457; neighbours 1 Te at 1.95 Å, 1 W at 2.03 Å, 1 Mg at 2.09 Å
O ×1 at 0.2242 0.2661 0.0576; neighbours 2 W at 1.82–2.18 Å, 1 Mg at 2.09 Å
O ×1 at 0.8819 0.2799 0.5699; neighbours 1 W at 1.73 Å
O ×1 at 0.7125 0.2030 0.9664; neighbours 2 W at 1.81–2.20 Å, 1 Mg at 2.20 Å
O ×1 at 0.8710 0.0082 0.2400; neighbours 2 W at 1.86–2.19 Å, 1 Mg at 1.98 Å
O ×1 at 0.6853 0.8374 0.5265; neighbours 1 Te at 1.87 Å, 1 W at 1.98 Å
Volume 222.7 Å³ per formula unit, formation energy -3349 kJ/mol

TiFeGe
Space group Ima2 (No. 46), 36 atoms in the conventional cell
Cell: a = 7.097 Å, b = 10.932 Å, c = 6.372 Å
Ti ×4 at 0.2500 0.7275 0.0140; neighbours 6 Ge at 2.59–3.10 Å, 6 Fe at 2.76–3.26 Å, 6 Ti at 3.11–3.57 Å
Ti ×4 at 0.2500 0.9976 0.1648; neighbours 5 Ge at 2.58–2.64 Å, 6 Fe at 2.77–3.06 Å, 6 Ti at 3.11–3.55 Å
Ti ×4 at 0.7500 0.8040 0.5499; neighbours 5 Ge at 2.60–2.82 Å, 6 Fe at 2.67–2.80 Å, 6 Ti at 3.28–3.57 Å
Fe ×4 at 0.0000 0.5000 0.0016; neighbours 4 Ge at 2.42–2.45 Å, 4 Fe at 2.73–3.55 Å, 6 Ti at 2.78–3.06 Å
Fe ×8 at 0.5369 0.6231 0.3719; neighbours 4 Ge at 2.39–2.44 Å, 6 Ti at 2.67–3.26 Å, 3 Fe at 2.73–3.02 Å
Ge ×4 at 0.2500 0.5323 0.2543; neighbours 6 Fe at 2.39–2.42 Å, 4 Ti at 2.63–3.10 Å
Ge ×8 at 0.5071 0.8327 0.2458; neighbours 3 Fe at 2.44 Å, 6 Ti at 2.58–2.62 Å
Volume 41.2 Å³ per formula unit, formation energy -161 kJ/mol

Li5V18O44
Space group Pm (No. 6), 67 atoms in the conventional cell
Cell: a = 10.094 Å, b = 3.611 Å, c = 21.166 Å, β = 100.79 °
Li: neighbours 3 to 4 O at 1.89–2.12 Å
V: neighbours 6 O at 1.59–2.64 Å
O: neighbours 1 to 4 V at 1.59–2.64 Å, 0 to 2 Li at 1.89–2.12 Å
Volume 758.0 Å³ per formula unit, formation energy -15655 kJ/mol

MgAl2SiO7
Space group P-1 (No. 2), 22 atoms in the conventional cell
Cell: a = 5.546 Å, b = 5.570 Å, c = 8.415 Å, α = 75.67 °, β = 81.06 °, γ = 60.25 °
Mg ×2 at 0.7989 0.4450 0.4211; neighbours 6 O at 1.94–2.30 Å
Al ×1 at 0.0000 0.5000 0.0000; neighbours 6 O at 1.79–2.03 Å
Al ×1 at 0.0000 0.0000 0.0000; neighbours 6 O at 1.80–1.97 Å
Al ×1 at 0.5000 0.0000 0.5000; neighbours 6 O at 1.81–1.90 Å
Al ×1 at 0.5000 0.0000 0.0000; neighbours 6 O at 1.78–2.08 Å
Si ×2 at 0.5186 0.5704 0.8017; neighbours 4 O at 1.62–1.66 Å
O ×2 at 0.5027 0.6522 0.5999; neighbours 1 Si at 1.65 Å, 1 Al at 1.90 Å, 2 Mg at 2.04–2.12 Å
O ×2 at 0.3580 0.8581 0.8748; neighbours 1 Si at 1.62 Å, 2 Al at 1.91–1.97 Å
O ×2 at 0.8271 0.8631 0.5935; neighbours 1 O at 1.57 Å, 1 Al at 1.81 Å, 1 Mg at 1.94 Å
O ×2 at 0.8556 0.7893 0.4205; neighbours 1 O at 1.57 Å, 1 Al at 1.84 Å, 2 Mg at 2.09–2.15 Å
O ×2 at 0.8386 0.8646 0.9036; neighbours 3 Al at 1.78 Å
O ×2 at 0.8315 0.3855 0.8678; neighbours 1 Si at 1.62 Å, 2 Al at 1.95–1.97 Å
O ×2 at 0.3396 0.3948 0.8450; neighbours 1 Si at 1.66 Å, 2 Al at 2.03–2.08 Å, 1 Mg at 2.30 Å
Volume 109.3 Å³ per formula unit, formation energy -3024 kJ/mol

RbBr
Space group Pm-3m (No. 221), 2 atoms in the conventional cell
Cell: a = 4.060 Å
Rb ×1 at 0.5000 0.5000 0.5000; neighbours 8 Br at 3.52 Å
Br ×1 at 0.0000 0.0000 0.0000; neighbours 8 Rb at 3.52 Å
Volume 66.9 Å³ per formula unit, formation energy -385 kJ/mol
Same arrangement of atoms: CsN, KF, CsH, TlBi

K3InP2O8
Space group P1 (No. 1), 56 atoms in the conventional cell
Cell: a = 9.547 Å, b = 9.629 Å, c = 9.777 Å, α = 91.01 °, β = 90.40 °, γ = 109.47 °
K ×1 at 0.3784 0.3877 0.7366; neighbours 9 O at 2.71–3.52 Å
K ×1 at 0.6063 0.6051 0.2580; neighbours 10 O at 2.70–3.51 Å
K ×1 at 0.8805 0.8767 0.7235; neighbours 7 O at 2.65–3.01 Å
K ×1 at 0.1214 0.1384 0.2844; neighbours 7 O at 2.68–2.91 Å
K ×1 at 0.1543 0.6443 0.7292; neighbours 7 O at 2.61–3.46 Å
K ×1 at 0.6038 0.1183 0.8215; neighbours 9 O at 2.55–3.39 Å
K ×1 at 0.8573 0.3729 0.2713; neighbours 7 O at 2.58–3.55 Å
K ×1 at 0.3799 0.8716 0.1856; neighbours 8 O at 2.62–3.24 Å
K ×1 at 0.8949 0.2830 0.6067; neighbours 10 O at 2.58–3.49 Å
K ×1 at 0.0082 0.8047 0.4022; neighbours 7 O at 2.61–3.36 Å
K ×1 at 0.8149 0.9709 0.0901; neighbours 6 O at 2.61–3.07 Å
K ×1 at 0.1792 0.0344 0.9082; neighbours 6 O at 2.60–3.10 Å
In ×1 at 0.5029 0.7599 0.5775; neighbours 6 O at 2.10–2.25 Å
In ×1 at 0.7612 0.5239 0.9188; neighbours 6 O at 2.09–2.25 Å
In ×1 at 0.5013 0.2346 0.4190; neighbours 6 O at 2.10–2.23 Å
In ×1 at 0.2330 0.4770 0.0814; neighbours 6 O at 2.08–2.26 Å
P ×1 at 0.3081 0.0059 0.5708; neighbours 4 O at 1.51–1.57 Å
P ×1 at 0.9844 0.2943 0.9295; neighbours 4 O at 1.52–1.56 Å
P ×1 at 0.6983 0.9894 0.4287; neighbours 4 O at 1.52–1.56 Å
P ×1 at 0.0113 0.7080 0.0669; neighbours 4 O at 1.52–1.56 Å
P ×1 at 0.7382 0.5418 0.5823; neighbours 4 O at 1.51–1.54 Å
P ×1 at 0.5367 0.7295 0.9220; neighbours 4 O at 1.50–1.55 Å
P ×1 at 0.2622 0.4562 0.4191; neighbours 4 O at 1.51–1.54 Å
P ×1 at 0.4604 0.2678 0.0789; neighbours 4 O at 1.50–1.55 Å
O ×1 at 0.3527 0.8739 0.6145; neighbours 1 P at 1.54 Å, 1 In at 2.11 Å, 2 K at 2.66–3.37 Å
O ×1 at 0.8576 0.3537 0.8926; neighbours 1 P at 1.54 Å, 1 In at 2.14 Å, 2 K at 2.78–2.92 Å
O ×1 at 0.6675 0.1315 0.3900; neighbours 1 P at 1.54 Å, 1 In at 2.15 Å, 2 K at 2.71–3.01 Å
O ×1 at 0.1382 0.6482 0.0980; neighbours 1 P at 1.54 Å, 1 In at 2.13 Å, 2 K at 2.70–3.55 Å
O ×1 at 0.9061 0.6045 0.5864; neighbours 1 P at 1.51 Å, 4 K at 2.61–3.07 Å
O ×1 at 0.5587 0.8869 0.9619; neighbours 1 P at 1.50 Å, 3 K at 2.55–2.76 Å
O ×1 at 0.0959 0.3804 0.4236; neighbours 1 P at 1.51 Å, 3 K at 2.58–2.76 Å
O ×1 at 0.4310 0.1087 0.0403; neighbours 1 P at 1.50 Å, 3 K at 2.60–2.69 Å
O ×1 at 0.1551 0.9865 0.6262; neighbours 1 P at 1.51 Å, 4 K at 2.67–3.46 Å
O ×1 at 0.9460 0.1399 0.8683; neighbours 1 P at 1.52 Å, 5 K at 2.76–3.23 Å
O ×1 at 0.8465 0.9939 0.3703; neighbours 1 P at 1.52 Å, 4 K at 2.68–3.49 Å
O ×1 at 0.0491 0.8629 0.1280; neighbours 1 P at 1.52 Å, 5 K at 2.75–3.18 Å
O ×1 at 0.6775 0.4691 0.7184; neighbours 1 P at 1.54 Å, 1 In at 2.10 Å, 3 K at 2.71–3.39 Å
O ×1 at 0.4648 0.6852 0.7791; neighbours 1 P at 1.54 Å, 1 In at 2.10 Å, 2 K at 2.73–2.89 Å
O ×1 at 0.3096 0.5353 0.2825; neighbours 1 P at 1.54 Å, 1 In at 2.09 Å, 2 K at 2.70–3.24 Å
O ×1 at 0.5417 0.3109 0.2185; neighbours 1 P at 1.55 Å, 1 In at 2.10 Å, 2 K at 2.71–2.91 Å
O ×1 at 0.6743 0.6647 0.5482; neighbours 1 P at 1.54 Å, 1 In at 2.14 Å, 3 K at 2.85–3.36 Å
O ×1 at 0.6918 0.7104 0.9253; neighbours 1 P at 1.55 Å, 1 In at 2.11 Å, 3 K at 2.82–3.45 Å
O ×1 at 0.3408 0.3416 0.4388; neighbours 1 P at 1.54 Å, 1 In at 2.12 Å, 3 K at 2.76–3.45 Å
O ×1 at 0.3082 0.2930 0.0822; neighbours 1 P at 1.55 Å, 1 In at 2.12 Å, 3 K at 2.77–3.52 Å
O ×1 at 0.6876 0.4209 0.4691; neighbours 1 P at 1.54 Å, 1 In at 2.11 Å, 3 K at 2.66–3.04 Å
O ×1 at 0.4381 0.6241 0.0263; neighbours 1 P at 1.54 Å, 1 In at 2.08 Å, 3 K at 2.81–3.52 Å
O ×1 at 0.3166 0.5726 0.5355; neighbours 1 P at 1.54 Å, 1 In at 2.10 Å, 2 K at 2.68–2.86 Å
O ×1 at 0.5578 0.3693 0.9711; neighbours 1 P at 1.54 Å, 1 In at 2.09 Å, 3 K at 2.90–3.51 Å
O ×1 at 0.4288 0.1511 0.6223; neighbours 1 P at 1.56 Å, 1 In at 2.19 Å, 2 K at 2.65–2.71 Å
O ×1 at 0.1340 0.4015 0.8758; neighbours 1 P at 1.56 Å, 1 In at 2.22 Å, 3 K at 2.72–3.39 Å
O ×1 at 0.5702 0.8508 0.3761; neighbours 1 P at 1.56 Å, 1 In at 2.18 Å, 2 K at 2.65–2.74 Å
O ×1 at 0.8625 0.6016 0.1239; neighbours 1 P at 1.56 Å, 1 In at 2.23 Å, 3 K at 2.64–3.33 Å
O ×1 at 0.3131 0.0215 0.4116; neighbours 1 P at 1.57 Å, 1 In at 2.23 Å, 3 K at 2.75–2.96 Å
O ×1 at 0.0101 0.2963 0.0868; neighbours 1 P at 1.55 Å, 1 In at 2.26 Å, 3 K at 2.58–3.07 Å
O ×1 at 0.6927 0.9752 0.5875; neighbours 1 P at 1.56 Å, 1 In at 2.25 Å, 3 K at 2.65–2.95 Å
O ×1 at 0.9821 0.7052 0.9101; neighbours 1 P at 1.55 Å, 1 In at 2.25 Å, 3 K at 2.61–3.10 Å
Volume 211.8 Å³ per formula unit, formation energy -3368 kJ/mol

Ce3AsS3
Space group Cc (No. 9), 28 atoms in the conventional cell
Cell: a = 8.674 Å, b = 12.300 Å, c = 7.487 Å, β = 125.40 °
Ce ×4 at 0.7504 0.3748 0.7497; neighbours 6 S at 2.90–3.10 Å, 2 As at 2.95–3.05 Å
Ce ×4 at 0.0631 0.1875 0.6251; neighbours 6 S at 2.91–3.10 Å, 2 As at 2.95 Å
Ce ×4 at 0.6878 0.0622 0.8756; neighbours 6 S at 2.91–3.11 Å, 2 As at 3.05 Å
As ×4 at 0.1730 0.3278 0.0004; neighbours 6 Ce at 2.95–3.06 Å
S ×4 at 0.9240 0.4252 0.4956; neighbours 6 Ce at 2.91–3.10 Å
S ×4 at 0.8976 0.2487 0.1498; neighbours 6 Ce at 2.91–3.11 Å
S ×4 at 0.0040 0.0008 0.3538; neighbours 6 Ce at 2.90–3.09 Å
Volume 162.8 Å³ per formula unit, formation energy -1522 kJ/mol

* * *

## Crystal structures of CoCl2 (±7 meV/atom)

1) R-3m, 62.4 Å³ per formula unit, relative energy 1 meV/atom
   Co: 6 Cl at 2.44 Å
   Cl: 3 Co at 2.44 Å

2) P-3m1, 62.1 Å³ per formula unit, relative energy 0 meV/atom
   Co: 6 Cl at 2.44 Å
   Cl: 3 Co at 2.44 Å

3) P-3m1, 135.4 Å³ per formula unit, relative energy 40 meV/atom
   Co: 6 Cl at 2.44 Å
   Cl: 3 Co at 2.44 Å

* * *

## Crystal structures of CoH8Cl2O4 (±2 kcal/mol)

A) P2_1/c, 188.3 Å³ per formula unit, energy above the lowest 68.2 kcal/mol; a = 8.228 Å, b = 8.064 Å, c = 12.086 Å, β = 110.0 °
   Co: 4 O at 1.78–2.05 Å, 1 Cl at 2.25 Å
   H: 0 to 1 O at 0.97–0.99 Å
   Cl: 0 to 1 Co at 2.25 Å
   O: 1 to 2 H at 0.97–0.99 Å, 1 Co at 1.78–2.05 Å

B) Pc, 148.7 Å³ per formula unit, energy above the lowest 0.0 kcal/mol; a = 5.983 Å, b = 9.257 Å, c = 11.507 Å, β = 111.1 °
   Co: 4 O at 2.06–2.13 Å, 2 Cl at 2.40–2.43 Å
   H: 1 O at 0.97 Å
   Cl: 1 Co at 2.40–2.43 Å
   O: 2 H at 0.97 Å, 1 Co at 2.06–2.13 Å

C) P2_1/c, 205.5 Å³ per formula unit, energy above the lowest 96.6 kcal/mol; a = 5.790 Å, b = 10.813 Å, c = 13.271 Å, β = 98.4 °
   Co: 4 O at 1.72–2.00 Å
   H: 0 to 1 O at 0.97–1.00 Å, 0 to 1 Cl at 1.30 Å
   Cl: 0 to 1 H at 1.30 Å
   O: 1 to 2 H at 0.97–1.00 Å, 1 Co at 1.72–2.00 Å